# Relaxed crystal structures (calculated, ±0.03 eV per atom)

NdN2Cl5
Space group Pnma (No. 62), 32 atoms in the conventional cell
Cell: a = 11.859 Å, b = 8.308 Å, c = 9.085 Å
Nd ×4 at 0.0067 0.2500 0.4575; neighbours 7 Cl at 2.56–3.12 Å
N ×8 at 0.4738 0.5509 0.4809; neighbours 1 N at 1.11 Å
Cl ×4 at 0.1643 0.2500 0.7296; neighbours 1 Cl at 2.00 Å, 1 Nd at 3.10 Å
Cl ×8 at 0.0975 0.5329 0.3600; neighbours 2 Nd at 2.73 Å
Cl ×4 at 0.7606 0.2500 0.9516; neighbours 1 Cl at 2.00 Å, 1 Nd at 3.12 Å
Cl ×4 at 0.3499 0.2500 0.2361; neighbours 1 Nd at 2.56 Å
Volume 223.8 Å³ per formula unit, formation energy −10.16 eV per formula unit

Nd4Si4N7ClO3
Space group P2_12_12_1 (No. 19), 76 atoms in the conventional cell
Cell: a = 10.237 Å, b = 10.302 Å, c = 10.431 Å
Nd ×4 at 0.8161 0.6880 0.5434; neighbours 3 O at 2.27–2.51 Å, 3 N at 2.50–2.57 Å, 1 Cl at 2.91 Å
Nd ×4 at 0.1075 0.1083 0.6016; neighbours 4 N at 2.42–2.59 Å, 2 O at 2.53 Å, 1 Cl at 3.24 Å
Nd ×4 at 0.1934 0.4502 0.6797; neighbours 2 O at 2.28–2.52 Å, 4 N at 2.43–2.64 Å, 1 Cl at 2.94 Å
Nd ×4 at 0.4555 0.1853 0.6901; neighbours 4 N at 2.22–2.57 Å, 2 O at 2.53–2.54 Å, 1 Cl at 2.97 Å
Si ×4 at 0.5724 0.9285 0.5710; neighbours 1 O at 1.65 Å, 3 N at 1.68 Å
Si ×4 at 0.7480 0.1978 0.5753; neighbours 4 N at 1.70–1.75 Å
Si ×4 at 0.0791 0.7425 0.6958; neighbours 1 O at 1.66 Å, 3 N at 1.69–1.72 Å
Si ×4 at 0.3035 0.9195 0.7450; neighbours 1 O at 1.67 Å, 3 N at 1.69–1.73 Å
N ×4 at 0.6337 0.0788 0.5545; neighbours 2 Si at 1.68–1.71 Å, 2 Nd at 2.54–2.56 Å
N ×4 at 0.2869 0.2591 0.5777; neighbours 1 Si at 1.70 Å, 3 Nd at 2.22–2.43 Å
N ×4 at 0.0515 0.6320 0.5785; neighbours 2 Si at 1.69 Å, 2 Nd at 2.50–2.60 Å
N ×4 at 0.6506 0.3260 0.6295; neighbours 2 Si at 1.69–1.75 Å, 2 Nd at 2.54 Å
N ×4 at 0.4213 0.9443 0.6341; neighbours 2 Si at 1.69 Å, 2 Nd at 2.54–2.57 Å
N ×4 at 0.1733 0.8709 0.6506; neighbours 2 Si at 1.70–1.73 Å, 2 Nd at 2.57–2.59 Å
N ×4 at 0.8721 0.1505 0.6756; neighbours 2 Si at 1.72 Å, 2 Nd at 2.57–2.64 Å
Cl ×4 at 0.4250 0.5787 0.5727; neighbours 4 Nd at 2.91–3.24 Å
O ×4 at 0.6664 0.8337 0.6587; neighbours 1 Si at 1.65 Å, 3 Nd at 2.46–2.53 Å
O ×4 at 0.7391 0.5689 0.7108; neighbours 1 Si at 1.67 Å, 3 Nd at 2.27–2.54 Å
O ×4 at 0.9276 0.7858 0.7348; neighbours 1 Si at 1.66 Å, 3 Nd at 2.28–2.53 Å
Volume 275.0 Å³ per formula unit, formation energy −40.79 eV per formula unit

Nd6N3S4Cl
Space group Pnma (No. 62), 56 atoms in the conventional cell
Cell: a = 11.455 Å, b = 3.970 Å, c = 26.347 Å
Nd ×4 at 0.8815 0.2500 0.7940; neighbours 2 N at 2.45 Å, 3 S at 2.85–2.90 Å, 2 Cl at 2.96–3.27 Å
Nd ×4 at 0.5924 0.7500 0.5400; neighbours 3 N at 2.31–2.39 Å, 4 S at 2.92–3.22 Å
Nd ×4 at 0.7419 0.2500 0.1696; neighbours 2 N at 2.34 Å, 3 S at 2.71–3.53 Å, 2 Cl at 2.98 Å
Nd ×4 at 0.0524 0.7500 0.6909; neighbours 2 N at 2.20–2.32 Å, 2 S at 2.81 Å, 2 Cl at 2.96 Å
Nd ×4 at 0.7329 0.2500 0.4339; neighbours 1 N at 2.13 Å, 5 S at 2.88–2.94 Å
Nd ×4 at 0.4428 0.2500 0.9260; neighbours 2 N at 2.39 Å, 5 S at 2.76–3.22 Å
S ×4 at 0.8200 0.7500 0.3607; neighbours 6 Nd at 2.81–3.22 Å
S ×4 at 0.7115 0.2500 0.6028; neighbours 5 Nd at 2.71–2.92 Å
S ×4 at 0.0401 0.2500 0.1363; neighbours 5 Nd at 2.85–3.53 Å
S ×4 at 0.6467 0.2500 0.9945; neighbours 6 Nd at 2.90–3.22 Å
N ×4 at 0.9025 0.7500 0.9894; neighbours 4 Nd at 2.13–2.39 Å
N ×4 at 0.0643 0.2500 0.3753; neighbours 4 Nd at 2.20–2.39 Å
N ×4 at 0.8837 0.7500 0.7396; neighbours 4 Nd at 2.32–2.45 Å
Cl ×4 at 0.1320 0.2500 0.7665; neighbours 6 Nd at 2.96–3.27 Å
Volume 299.5 Å³ per formula unit, formation energy −29.44 eV per formula unit

Nd4NS3Cl3
Space group P6_3mc (No. 186), 22 atoms in the conventional cell
Cell: a = 9.161 Å, c = 6.787 Å
Nd ×2 at 0.3333 0.6667 0.7911; neighbours 1 N at 2.33 Å, 6 S at 2.78–3.54 Å, 3 Cl at 3.27 Å
Nd ×6 at 0.7990 0.5981 0.7503; neighbours 1 N at 2.24 Å, 4 S at 2.86–3.14 Å, 3 Cl at 2.88–2.90 Å
S ×6 at 0.4691 0.9382 0.5320; neighbours 6 Nd at 2.78–3.54 Å
N ×2 at 0.3333 0.6667 0.1344; neighbours 4 Nd at 2.24–2.33 Å
Cl ×6 at 0.2592 0.1296 0.3601; neighbours 4 Nd at 2.88–3.27 Å
Volume 246.7 Å³ per formula unit, formation energy −26.80 eV per formula unit
Same arrangement of atoms: La4NS3Cl3, Pr4NS3Cl3, Ce4NS3Cl3